Relaxed crystal structure (computed, ±3 kJ/mol per atom)

Li9Co5Mn2O16
Space group Pm (No. 6), 32 atoms in the conventional cell
Cell: a = 5.677 Å, b = 2.806 Å, c = 16.338 Å, β = 90.79 °
Li ×1 at 0.4980 0.0000 0.9928
Li ×1 at 0.7551 0.5000 0.1398
Li ×1 at 0.9828 0.0000 0.2716
Li ×1 at 0.2426 0.5000 0.8587
Li ×1 at 0.9968 0.0000 0.7422
Li ×1 at 0.7480 0.5000 0.6197
Li ×1 at 0.5131 0.0000 0.4898
Li ×1 at 0.2622 0.5000 0.3817
Li ×1 at 0.7407 0.5000 0.3797
Mn ×1 at 0.9967 0.0000 0.9955
Mn ×1 at 0.2511 0.5000 0.1336
Co ×1 at 0.5064 0.0000 0.2582
Co ×1 at 0.9992 0.0000 0.4982
Co ×1 at 0.2517 0.5000 0.6228
Co ×1 at 0.4986 0.0000 0.7456
Co ×1 at 0.7496 0.5000 0.8672
O ×1 at 0.7644 0.5000 0.9891
O ×1 at 0.0229 0.0000 0.1310
O ×1 at 0.2688 0.5000 0.2467
O ×1 at 0.5189 0.0000 0.8649
O ×1 at 0.2709 0.5000 0.7401
O ×1 at 0.0239 0.0000 0.6181
O ×1 at 0.7777 0.5000 0.5022
O ×1 at 0.4972 0.0000 0.3694
O ×1 at 0.2310 0.5000 0.0091
O ×1 at 0.4799 0.0000 0.1306
O ×1 at 0.7273 0.5000 0.2553
O ×1 at 0.9808 0.0000 0.8670
O ×1 at 0.7262 0.5000 0.7521
O ×1 at 0.4806 0.0000 0.6298
O ×1 at 0.2312 0.5000 0.5073
O ×1 at 0.0057 0.0000 0.3900
Volume 260.2 Å³ per formula unit, formation energy -5670 kJ/mol